## Crystal structures (computed, ±5 kJ/mol per atom)

### NaMg2Al6VH3B3Si6O31
Space group Cm (No. 8), 106 atoms in the conventional cell
Cell: a = 10.335 Å, b = 15.897 Å, c = 7.110 Å, β = 117.39 °
Na ×2 at 0.5067 0.5000 0.7799
Mg ×4 at 0.0927 0.0920 0.4314
Al ×4 at 0.5528 0.1134 0.0919
Al ×4 at 0.3911 0.1668 0.6511
Al ×4 at 0.5540 0.2213 0.4264
V ×2 at 0.8220 0.0000 0.2464
Si ×4 at 0.7124 0.0944 0.8077
Si ×4 at 0.2853 0.0967 0.1922
Si ×4 at 0.5023 0.3092 0.0037
B ×4 at 0.8338 0.1654 0.4402
B ×2 at 0.8302 0.5000 0.7700
H ×2 at 0.6061 0.0000 0.3628
H ×4 at 0.1992 0.1992 0.7597
O ×4 at 0.5717 0.1433 0.6352
O ×4 at 0.4283 0.1427 0.2063
O ×4 at 0.5003 0.2146 0.9207
O ×4 at 0.6834 0.1667 0.3487
O ×4 at 0.4086 0.0747 0.8325
O ×4 at 0.4083 0.2593 0.5002
O ×4 at 0.9066 0.0919 0.4664
O ×2 at 0.6850 0.5000 0.6499
O ×2 at 0.7191 0.0000 0.7212
O ×4 at 0.1392 0.1393 0.0027
O ×4 at 0.8592 0.1407 0.8340
O ×2 at 0.7812 0.5000 0.1168
O ×2 at 0.4882 0.5000 0.2174
O ×4 at 0.7048 0.0900 0.0281
O ×4 at 0.2829 0.1032 0.4139
O ×4 at 0.5121 0.3070 0.2338
O ×2 at 0.6004 0.0000 0.2230
O ×4 at 0.2014 0.2015 0.6255
Volume 518.6 Å³ per formula unit, formation energy -15479 kJ/mol

---

### AlH16B5N2O14
Space group P2_1 (No. 4), 76 atoms in the conventional cell
Cell: a = 6.937 Å, b = 14.055 Å, c = 6.957 Å, β = 95.94 °
Al ×2 at 0.6165 0.5002 0.1279
B ×2 at 0.7004 0.6349 0.4328
B ×2 at 0.9191 0.3687 0.2122
B ×2 at 0.7036 0.5869 0.7687
B ×2 at 0.2494 0.4069 0.1761
B ×2 at 0.8269 0.7474 0.6921
H ×2 at 0.2474 0.6920 0.0493
H ×2 at 0.5215 0.3343 0.7235
H ×2 at 0.0169 0.6511 0.0096
H ×2 at 0.4880 0.3428 0.4796
H ×2 at 0.5792 0.7062 0.1001
H ×2 at 0.4664 0.2789 0.0670
H ×2 at 0.1345 0.6600 0.2362
H ×2 at 0.7108 0.3536 0.6024
H ×2 at 0.2038 0.5772 0.0884
H ×2 at 0.5456 0.4384 0.6134
H ×2 at 0.9220 0.7954 0.3225
H ×2 at 0.8241 0.2108 0.4047
H ×2 at 0.8301 0.0372 0.4699
H ×2 at 0.9063 0.9395 0.4036
H ×2 at 0.9733 0.8589 0.1471
H ×2 at 0.6382 0.1489 0.4289
N ×2 at 0.1474 0.6450 0.0942
N ×2 at 0.5661 0.3667 0.6037
O ×2 at 0.6376 0.5747 0.5729
O ×2 at 0.0529 0.4203 0.1173
O ×2 at 0.8109 0.9692 0.4760
O ×2 at 0.8114 0.6657 0.8215
O ×2 at 0.3102 0.3216 0.2582
O ×2 at 0.7801 0.7205 0.4875
O ×2 at 0.9733 0.2814 0.2860
O ×2 at 0.4870 0.7552 0.0511
O ×2 at 0.6762 0.6084 0.2461
O ×2 at 0.7415 0.4024 0.2273
O ×2 at 0.6562 0.5194 0.8895
O ×2 at 0.3705 0.4764 0.1332
O ×2 at 0.0197 0.8368 0.2753
O ×2 at 0.7639 0.1666 0.4903
Volume 337.3 Å³ per formula unit, formation energy -6055 kJ/mol

---

### Na4Al3H4BSi3O12
Space group P-43n (No. 218), 54 atoms in the conventional cell
Cell: a = 8.823 Å
Na ×8 at 0.8248 0.8248 0.1752
Al ×6 at 0.7500 0.0000 0.5000
Si ×6 at 0.7500 0.5000 0.0000
B ×2 at 0.0000 0.0000 0.0000
H ×8 at 0.5801 0.5801 0.4199
O ×24 at 0.5658 0.8618 0.1486
Volume 343.4 Å³ per formula unit, formation energy -6622 kJ/mol
Same arrangement of atoms: Na4Ga3H4BGe3O12

* * *

### Al2HB3O8
Space group Pnma (No. 62), 56 atoms in the conventional cell
Cell: a = 7.356 Å, b = 10.487 Å, c = 8.889 Å
Al ×8 at 0.0598 0.1146 0.9321; neighbours 5 O at 1.74–1.88 Å
B ×4 at 0.2781 0.2500 0.1570; neighbours 3 O at 1.36 Å
B ×8 at 0.2522 0.0190 0.1981; neighbours 3 O at 1.33–1.39 Å
H ×4 at 0.8172 0.2500 0.8191; neighbours 1 O at 0.96 Å
O ×4 at 0.9192 0.2500 0.8872; neighbours 1 H at 0.96 Å, 2 Al at 1.80 Å
O ×4 at 0.1843 0.2500 0.0250; neighbours 1 B at 1.36 Å, 2 Al at 1.88 Å
O ×8 at 0.3272 0.1384 0.2262; neighbours 2 B at 1.37–1.39 Å
O ×8 at 0.1232 0.0071 0.0853; neighbours 1 B at 1.39 Å, 2 Al at 1.83–1.86 Å
O ×8 at 0.2000 0.0824 0.7789; neighbours 1 B at 1.33 Å, 1 Al at 1.74 Å
Volume 171.4 Å³ per formula unit, formation energy -3810 kJ/mol

### AlH7B2P2O13
Space group Cc (No. 9), 100 atoms in the conventional cell
Cell: a = 18.461 Å, b = 6.780 Å, c = 7.151 Å, β = 99.17 °
Al ×4 at 0.7584 0.7491 0.5450; neighbours 5 O at 1.80–1.86 Å
B ×4 at 0.8866 0.7333 0.3112; neighbours 4 O at 1.40–1.51 Å
B ×4 at 0.6035 0.2489 0.1574; neighbours 4 O at 1.40–1.49 Å
P ×4 at 0.8373 0.6229 0.9363; neighbours 4 O at 1.52–1.54 Å
P ×4 at 0.6492 0.0968 0.5353; neighbours 4 O at 1.50–1.57 Å
H ×4 at 0.9828 0.8555 0.2928; neighbours 1 O at 0.98 Å
H ×4 at 0.6677 0.5162 0.6134; neighbours 1 O at 0.97 Å
H ×4 at 0.8207 0.0358 0.8550; neighbours 1 O at 0.98 Å
H ×4 at 0.9895 0.2016 0.1188; neighbours 1 O at 0.99 Å
H ×4 at 0.5182 0.6305 0.4953; neighbours 1 O at 0.96 Å
H ×4 at 0.9957 0.6269 0.7653; neighbours 1 O at 0.97 Å
H ×4 at 0.6008 0.2600 0.7347; neighbours 1 O at 1.02 Å
O ×4 at 0.9497 0.8404 0.3859; neighbours 1 H at 0.98 Å, 1 B at 1.40 Å
O ×4 at 0.5414 0.3698 0.1256; neighbours 1 H at 0.96 Å, 1 B at 1.40 Å
O ×4 at 0.8757 0.7458 0.1013; neighbours 1 B at 1.48 Å, 1 P at 1.52 Å
O ×4 at 0.6221 0.2223 0.3648; neighbours 1 B at 1.48 Å, 1 P at 1.51 Å
O ×4 at 0.8123 0.7693 0.7767; neighbours 1 P at 1.53 Å, 1 Al at 1.80 Å
O ×4 at 0.6530 0.2414 0.7078; neighbours 1 H at 1.02 Å, 1 P at 1.57 Å
O ×4 at 0.8926 0.4767 0.8726; neighbours 1 B at 1.49 Å, 1 P at 1.54 Å
O ×4 at 0.5911 0.9406 0.5575; neighbours 1 B at 1.47 Å, 1 P at 1.53 Å
O ×4 at 0.5150 0.7437 0.2441; neighbours 2 H at 0.97–0.99 Å
O ×4 at 0.6685 0.6576 0.5938; neighbours 1 H at 0.97 Å, 1 B at 1.49 Å, 1 Al at 1.86 Å
O ×4 at 0.8212 0.1771 0.8812; neighbours 1 H at 0.98 Å, 1 B at 1.51 Å, 1 Al at 1.84 Å
O ×4 at 0.7733 0.5081 0.9907; neighbours 1 P at 1.52 Å, 1 Al at 1.82 Å
O ×4 at 0.7230 0.0029 0.5355; neighbours 1 P at 1.50 Å, 1 Al at 1.84 Å
Volume 220.9 Å³ per formula unit, formation energy -5017 kJ/mol